## Relaxed crystal structures (computed, machine-learned potential, ±0.05 eV per atom)

### Ag3As
Space group P6_3/mmc (No. 194), 8 atoms in the conventional cell
Cell: a = 5.827 Å, c = 4.673 Å
Ag ×6 at 0.3323 0.1662 0.7500; neighbours 8 Ag at 2.88–2.92 Å, 4 As at 2.88–2.91 Å
As ×2 at 0.6667 0.3333 0.2500; neighbours 12 Ag at 2.88–2.91 Å
Volume 68.7 Å³ per formula unit, formation energy 0.30 eV per formula unit

---

### Ag2Ba4Mn2As4O17
Space group P1 (No. 1), 29 atoms in the conventional cell
Cell: a = 5.821 Å, b = 8.679 Å, c = 9.479 Å, α = 64.03 °, β = 88.97 °, γ = 89.38 °
Ba ×1 at 0.2410 0.2199 0.8959; neighbours 9 O at 2.65–3.12 Å
Ba ×1 at 0.7626 0.7829 0.0986; neighbours 9 O at 2.69–3.17 Å
Ba ×1 at 0.2259 0.7717 0.7570; neighbours 10 O at 2.64–3.52 Å
Ba ×1 at 0.7755 0.2439 0.2323; neighbours 9 O at 2.62–3.45 Å
Mn ×1 at 0.4895 0.5006 0.5014; neighbours 6 O at 1.86–2.22 Å
Mn ×1 at 0.9940 0.5026 0.4995; neighbours 6 O at 1.87–2.16 Å
Ag ×1 at 0.2655 0.1703 0.4877; neighbours 3 O at 2.10–2.67 Å
Ag ×1 at 0.7477 0.8362 0.4990; neighbours 3 O at 2.13–2.53 Å
As ×1 at 0.2547 0.5119 0.1732; neighbours 4 O at 1.68–1.70 Å
As ×1 at 0.7368 0.4833 0.8304; neighbours 4 O at 1.68–1.70 Å
As ×1 at 0.2923 0.9025 0.2887; neighbours 3 O at 1.72–1.80 Å
As ×1 at 0.7586 0.0982 0.6926; neighbours 4 O at 1.67–1.72 Å
O ×1 at 0.4930 0.4649 0.2848; neighbours 1 As at 1.69 Å, 1 Mn at 2.21 Å, 2 Ba at 2.71–2.99 Å
O ×1 at 0.9787 0.5269 0.7168; neighbours 1 As at 1.70 Å, 1 Mn at 2.16 Å, 2 Ba at 2.74–2.89 Å
O ×1 at 0.4990 0.5376 0.7182; neighbours 1 As at 1.69 Å, 1 Mn at 2.22 Å, 2 Ba at 2.71–2.94 Å
O ×1 at 0.0121 0.4705 0.2872; neighbours 1 As at 1.70 Å, 1 Mn at 2.15 Å, 2 Ba at 2.65–2.90 Å
O ×1 at 0.2437 0.3847 0.0815; neighbours 1 As at 1.68 Å, 4 Ba at 2.71–3.42 Å
O ×1 at 0.7529 0.5983 0.9336; neighbours 1 As at 1.68 Å, 4 Ba at 2.69–3.52 Å
O ×1 at 0.2404 0.3525 0.5839; neighbours 2 Mn at 1.87 Å, 1 Ag at 2.15 Å, 1 Ba at 2.66 Å
O ×1 at 0.7401 0.6451 0.4149; neighbours 2 Mn at 1.86 Å, 1 Ag at 2.13 Å, 1 Ba at 2.70 Å
O ×1 at 0.2536 0.7218 0.0516; neighbours 1 As at 1.68 Å, 3 Ba at 2.64–3.09 Å
O ×1 at 0.7272 0.2712 0.9482; neighbours 1 As at 1.68 Å, 3 Ba at 2.62–3.08 Å
O ×1 at 0.2454 0.6782 0.4140; neighbours 1 As at 1.80 Å, 2 Mn at 1.99–2.01 Å
O ×1 at 0.7415 0.3180 0.5997; neighbours 1 As at 1.72 Å, 2 Mn at 2.06 Å
O ×1 at 0.8386 0.0466 0.5461; neighbours 1 As at 1.69 Å, 2 Ag at 2.13–2.67 Å, 2 Ba at 2.74–3.26 Å
O ×1 at 0.3465 0.9603 0.4406; neighbours 1 As at 1.75 Å, 2 Ag at 2.10–2.53 Å, 2 Ba at 2.80–3.45 Å
O ×1 at 0.9680 0.0221 0.8247; neighbours 1 As at 1.67 Å, 3 Ba at 2.65–2.92 Å
O ×1 at 0.5088 0.0165 0.7819; neighbours 1 As at 1.67 Å, 3 Ba at 2.80–3.17 Å
O ×1 at 0.0226 0.9781 0.2195; neighbours 1 As at 1.72 Å, 3 Ba at 2.75–3.12 Å
Volume 430.4 Å³ per formula unit, formation energy -61.79 eV per formula unit

---

### Na2AgAsBr6
Space group Fm-3m (No. 225), 40 atoms in the conventional cell
Cell: a = 10.675 Å
Na ×8 at 0.7500 0.2500 0.7500
Ag ×4 at 0.5000 0.5000 0.0000; neighbours 6 Br at 2.73 Å
As ×4 at 0.5000 0.5000 0.5000; neighbours 6 Br at 2.61 Å
Br ×24 at 0.7441 0.0000 0.0000; neighbours 1 As at 2.61 Å, 1 Ag at 2.73 Å
Volume 304.1 Å³ per formula unit, formation energy -8.31 eV per formula unit

---

### Rb2AgAsBr6
Space group Fm-3m (No. 225), 40 atoms in the conventional cell
Cell: a = 10.748 Å
Rb ×8 at 0.7500 0.7500 0.7500; neighbours 12 Br at 3.80 Å
Ag ×4 at 0.5000 0.0000 0.0000; neighbours 6 Br at 2.76 Å
As ×4 at 0.0000 0.0000 0.0000; neighbours 6 Br at 2.62 Å
Br ×24 at 0.7435 0.5000 0.0000; neighbours 1 As at 2.62 Å, 1 Ag at 2.76 Å, 4 Rb at 3.80 Å
Volume 310.4 Å³ per formula unit, formation energy -10.81 eV per formula unit

* * *

## Relaxed crystal structures (±5 kJ/mol per atom)

### AgC4AsN4S8F6
Space group P-4 (No. 81), 24 atoms in the conventional cell
Cell: a = 8.169 Å, c = 6.648 Å
Ag ×1 at 0.5000 0.5000 0.0000
As ×1 at 0.0000 0.0000 0.0000
C ×4 at 0.4070 0.2201 0.6548
S ×4 at 0.8671 0.2884 0.5244
S ×4 at 0.4632 0.1182 0.2487
N ×4 at 0.4807 0.2866 0.7796
F ×2 at 0.0000 0.0000 0.7396
F ×4 at 0.8197 0.1088 0.0018
Volume 443.6 Å³ per formula unit, formation energy -1059 kJ/mol

### K12Ag4CAs8Se20O
Space group P1 (No. 1), 46 atoms in the conventional cell
Cell: a = 9.114 Å, b = 11.513 Å, c = 12.787 Å, α = 89.39 °, β = 74.61 °, γ = 89.99 °
K ×1 at 0.4641 0.7191 0.5686
K ×1 at 0.5571 0.2028 0.9037
K ×1 at 0.5366 0.3009 0.4075
K ×1 at 0.4715 0.7954 0.0658
K ×1 at 0.1370 0.1468 0.7617
K ×1 at 0.8690 0.6290 0.7090
K ×1 at 0.8604 0.8741 0.1995
K ×1 at 0.1369 0.3801 0.2984
K ×1 at 0.1583 0.7637 0.3881
K ×1 at 0.8580 0.2469 0.1020
K ×1 at 0.8331 0.2513 0.6027
K ×1 at 0.1671 0.7383 0.8848
Ag ×1 at 0.3371 0.0119 0.5341
Ag ×1 at 0.6747 0.5040 0.9635
Ag ×1 at 0.6692 0.9958 0.4678
Ag ×1 at 0.3403 0.4879 0.0357
As ×1 at 0.5039 0.9063 0.7535
As ×1 at 0.4935 0.4276 0.7450
As ×1 at 0.4955 0.0826 0.2522
As ×1 at 0.5134 0.5798 0.2446
As ×1 at 0.9082 0.9437 0.6210
As ×1 at 0.0961 0.4447 0.8797
As ×1 at 0.0863 0.0632 0.3944
As ×1 at 0.9180 0.5547 0.1137
C ×1 at 0.1099 0.9481 0.0072
Se ×1 at 0.1870 0.2009 0.4925
Se ×1 at 0.8193 0.6892 0.0096
Se ×1 at 0.8158 0.8099 0.5163
Se ×1 at 0.2038 0.3066 0.9733
Se ×1 at 0.1310 0.8598 0.6558
Se ×1 at 0.8787 0.3533 0.8464
Se ×1 at 0.8696 0.1498 0.3508
Se ×1 at 0.1389 0.6412 0.1498
Se ×1 at 0.5067 0.0926 0.6657
Se ×1 at 0.4953 0.6008 0.8451
Se ×1 at 0.4866 0.9030 0.3491
Se ×1 at 0.5232 0.3977 0.1534
Se ×1 at 0.2825 0.0081 0.9458
Se ×1 at 0.6459 0.4799 0.5642
Se ×1 at 0.6425 0.0342 0.0784
Se ×1 at 0.3491 0.5382 0.4155
Se ×1 at 0.7357 0.9165 0.8048
Se ×1 at 0.2593 0.4342 0.6922
Se ×1 at 0.2508 0.0870 0.2127
Se ×1 at 0.7531 0.5802 0.2955
O ×1 at 0.8299 0.4703 0.5788
Volume 1293.6 Å³ per formula unit, formation energy -2770 kJ/mol

### CaAgAs
Space group P-62m (No. 189), 9 atoms in the conventional cell
Cell: a = 7.166 Å, c = 4.248 Å
Ca ×3 at 0.0000 0.5866 0.5000
Ag ×3 at 0.0000 0.2496 0.0000
As ×1 at 0.0000 0.0000 0.5000
As ×2 at 0.3333 0.6667 0.0000
Volume 63.0 Å³ per formula unit, formation energy -248 kJ/mol

### CeAgAs2
Space group C2/c (No. 15), 32 atoms in the conventional cell
Cell: a = 5.721 Å, b = 5.721 Å, c = 20.835 Å, β = 90.68 °
Ce ×8 at 0.2559 0.0115 0.3851
Ag ×4 at 0.0000 0.2372 0.7500
Ag ×4 at 0.0000 0.2621 0.2500
As ×8 at 0.2546 0.4880 0.8392
As ×8 at 0.0203 0.2296 0.9990
Volume 85.2 Å³ per formula unit, formation energy -363 kJ/mol

### CeAgAs2
Space group Pbcm (No. 57), 32 atoms in the conventional cell
Cell: a = 5.743 Å, b = 20.793 Å, c = 5.711 Å
Ce ×4 at 0.9860 0.3835 0.7500
Ce ×4 at 0.4869 0.1130 0.7500
Ag ×4 at 0.2365 0.2500 0.5000
Ag ×4 at 0.7347 0.2500 0.5000
As ×4 at 0.4863 0.1604 0.2500
As ×4 at 0.0133 0.6610 0.7500
As ×8 at 0.2305 0.4994 0.9775
Volume 85.2 Å³ per formula unit, formation energy -363 kJ/mol

### CeAgZnAs2
Space group P3m1 (No. 156), 5 atoms in the conventional cell
Cell: a = 4.280 Å, c = 6.910 Å
Ce ×1 at 0.6667 0.3333 0.9875
Zn ×1 at 0.3333 0.6667 0.3776
Ag ×1 at 0.0000 0.0000 0.6354
As ×1 at 0.0000 0.0000 0.2473
As ×1 at 0.3333 0.6667 0.7523
Volume 109.6 Å³ per formula unit, formation energy -376 kJ/mol